## Crystal structures (calculated, ±0.04 eV/atom)

### CsCuTeS3
Space group P2_13 (No. 198), 24 atoms in the conventional cell
Cell: a = 9.037 Å
Cs ×4 at 0.9195 0.9195 0.9195; neighbours 9 S at 3.63–4.10 Å
Cu ×4 at 0.1483 0.1483 0.1483; neighbours 3 S at 2.25 Å
Te ×4 at 0.5697 0.5697 0.5697; neighbours 3 S at 2.36 Å
S ×12 at 0.5364 0.8616 0.8145; neighbours 1 Cu at 2.25 Å, 1 Te at 2.36 Å, 3 Cs at 3.63–4.10 Å
Volume 184.5 Å³ per formula unit, formation energy -0.575 eV/atom

---

### CsCuUS3
Space group Cmcm (No. 63), 24 atoms in the conventional cell
Cell: a = 3.995 Å, b = 15.119 Å, c = 10.296 Å
Cs ×4 at 0.5000 0.2593 0.2500; neighbours 8 S at 3.46–3.69 Å
U ×4 at 0.5000 0.0000 0.5000; neighbours 6 S at 2.70 Å
Cu ×4 at 0.5000 0.4651 0.7500; neighbours 4 S at 2.32–2.41 Å
S ×8 at 0.5000 0.3849 0.5576; neighbours 1 Cu at 2.32 Å, 2 U at 2.71 Å, 3 Cs at 3.56–3.69 Å
S ×4 at 0.5000 0.0539 0.7500; neighbours 2 Cu at 2.41 Å, 2 U at 2.70 Å, 2 Cs at 3.46 Å
Volume 155.5 Å³ per formula unit, formation energy -1.539 eV/atom